# Crystal structures (computed, ±5 kJ/mol per atom)

### BaGa2Ge2O8
Space group C2/c (No. 15), 104 atoms in the conventional cell
Cell: a = 13.756 Å, b = 13.510 Å, c = 8.884 Å, β = 101.02 °
Ba ×8 at 0.8164 0.2504 0.7923; neighbours 9 O at 2.60–3.22 Å
Ga ×8 at 0.3658 0.4314 0.6146; neighbours 4 O at 1.80–1.84 Å
Ga ×8 at 0.9233 0.3722 0.4752; neighbours 4 O at 1.81–1.83 Å
Ge ×8 at 0.3581 0.9290 0.1041; neighbours 4 O at 1.72–1.75 Å
Ge ×8 at 0.4227 0.3650 0.9825; neighbours 4 O at 1.73 Å
O ×8 at 0.2488 0.8787 0.9976; neighbours 1 Ge at 1.75 Å, 1 Ga at 1.84 Å, 2 Ba at 2.80–2.82 Å
O ×8 at 0.8956 0.2512 0.5489; neighbours 1 Ge at 1.74 Å, 1 Ga at 1.83 Å, 1 Ba at 2.60 Å
O ×8 at 0.3538 0.8757 0.2801; neighbours 1 Ge at 1.73 Å, 1 Ga at 1.81 Å, 1 Ba at 2.87 Å
O ×8 at 0.3542 0.3779 0.7984; neighbours 1 Ge at 1.73 Å, 1 Ga at 1.82 Å, 1 Ba at 2.90 Å
O ×8 at 0.3693 0.0559 0.1132; neighbours 1 Ge at 1.72 Å, 1 Ga at 1.83 Å, 1 Ba at 3.22 Å
O ×8 at 0.3795 0.5639 0.6195; neighbours 1 Ge at 1.74 Å, 1 Ga at 1.80 Å, 1 Ba at 3.16 Å
O ×8 at 0.9430 0.3782 0.0030; neighbours 1 Ge at 1.74 Å, 1 Ga at 1.81 Å, 1 Ba at 2.88 Å
O ×8 at 0.4503 0.3712 0.5066; neighbours 1 Ge at 1.73 Å, 1 Ga at 1.83 Å, 1 Ba at 2.89 Å
Volume 202.6 Å³ per formula unit, formation energy -2971 kJ/mol

### Ba3Ga2Ge4O14
Space group P321 (No. 150), 23 atoms in the conventional cell
Cell: a = 8.570 Å, c = 4.977 Å
Ba ×3 at 0.5732 0.0000 0.0000; neighbours 8 O at 2.65–2.92 Å
Ga ×2 at 0.6667 0.3333 0.4994; neighbours 4 O at 1.76–1.86 Å
Ge ×3 at 0.0000 0.2440 0.5000; neighbours 4 O at 1.76 Å
Ge ×1 at 0.0000 0.0000 0.0000; neighbours 6 O at 1.90 Å
O ×6 at 0.2825 0.8357 0.6491; neighbours 1 Ge at 1.76 Å, 1 Ga at 1.86 Å, 2 Ba at 2.78–2.92 Å
O ×2 at 0.3333 0.6667 0.1468; neighbours 1 Ga at 1.76 Å, 3 Ba at 2.65 Å
O ×6 at 0.0965 0.8926 0.2300; neighbours 2 Ge at 1.76–1.90 Å, 1 Ba at 2.69 Å
Volume 316.6 Å³ per formula unit, formation energy -5527 kJ/mol

### BaGa2GeS6
Space group P1 (No. 1), 10 atoms in the conventional cell
Cell: a = 6.162 Å, b = 6.208 Å, c = 6.292 Å, α = 99.45 °, β = 101.89 °, γ = 99.22 °
Ba ×1 at 0.0511 0.0538 0.0672; neighbours 12 S at 3.40–3.80 Å
Ga ×1 at 0.5157 0.6662 0.2427; neighbours 4 S at 2.24–2.30 Å
Ga ×1 at 0.2486 0.5301 0.6581; neighbours 4 S at 2.25–2.31 Å
Ge ×1 at 0.6657 0.2405 0.5200; neighbours 4 S at 2.20–2.22 Å
S ×1 at 0.9270 0.4700 0.7920; neighbours 1 Ge at 2.21 Å, 1 Ga at 2.31 Å, 2 Ba at 3.44–3.64 Å
S ×1 at 0.8008 0.9294 0.4893; neighbours 1 Ge at 2.22 Å, 1 Ga at 2.30 Å, 2 Ba at 3.47–3.55 Å
S ×1 at 0.4800 0.8021 0.9286; neighbours 2 Ga at 2.25 Å, 2 Ba at 3.47 Å
S ×1 at 0.3370 0.1840 0.6092; neighbours 1 Ge at 2.20 Å, 1 Ga at 2.29 Å, 2 Ba at 3.40–3.80 Å
S ×1 at 0.6154 0.3257 0.1887; neighbours 1 Ge at 2.21 Å, 1 Ga at 2.29 Å, 2 Ba at 3.48–3.54 Å
S ×1 at 0.1734 0.6130 0.3192; neighbours 2 Ga at 2.24 Å, 2 Ba at 3.46–3.49 Å
Volume 227.6 Å³ per formula unit, formation energy -1121 kJ/mol

### BaGa2H2
Space group P-3m1 (No. 164), 5 atoms in the conventional cell
Cell: a = 4.501 Å, c = 4.857 Å
Ba ×1 at 0.0000 0.0000 0.0000; neighbours 6 H at 2.66 Å
Ga ×2 at 0.3333 0.6667 0.4666; neighbours 1 H at 1.68 Å
H ×2 at 0.3333 0.6667 0.1205; neighbours 1 Ga at 1.68 Å, 3 Ba at 2.66 Å
Volume 85.2 Å³ per formula unit, formation energy -253 kJ/mol